Crystal structures (calculated, ±5 kJ/mol per atom)

### CsBaI3
Space group Pnma (No. 62), 20 atoms in the conventional cell
Cell: a = 9.104 Å, b = 5.281 Å, c = 19.782 Å
Cs ×4 at 0.1280 0.7500 0.6986; neighbours 8 I at 3.70–4.22 Å
Ba ×4 at 0.2344 0.2500 0.9556; neighbours 7 I at 3.38–3.63 Å
I ×4 at 0.3673 0.7500 0.0522; neighbours 3 Ba at 3.48–3.63 Å, 2 Cs at 3.92 Å
I ×4 at 0.9910 0.2500 0.0950; neighbours 3 Ba at 3.49–3.54 Å, 2 Cs at 4.03–4.22 Å
I ×4 at 0.3311 0.2500 0.7908; neighbours 1 Ba at 3.38 Å, 4 Cs at 3.70–3.78 Å
Volume 237.8 Å³ per formula unit, formation energy -956 kJ/mol

---

### CsBaIn2P3O12
Space group P2_13 (No. 198), 76 atoms in the conventional cell
Cell: a = 10.220 Å
Cs ×4 at 0.0462 0.0462 0.0462; neighbours 15 O at 2.98–3.64 Å
Ba ×4 at 0.1850 0.3150 0.6850; neighbours 15 O at 2.89–3.46 Å
In ×4 at 0.0976 0.9024 0.4024; neighbours 6 O at 2.10–2.13 Å
In ×4 at 0.1708 0.6708 0.8292; neighbours 6 O at 2.12 Å
P ×12 at 0.0130 0.2133 0.3782; neighbours 4 O at 1.53 Å
O ×12 at 0.0016 0.5694 0.7636; neighbours 1 P at 1.53 Å, 1 In at 2.12 Å, 2 Ba at 3.20–3.30 Å, 1 Cs at 3.21 Å
O ×12 at 0.0034 0.0711 0.3333; neighbours 1 P at 1.53 Å, 1 In at 2.10 Å, 1 Cs at 2.98 Å, 1 Ba at 3.46 Å
O ×12 at 0.0494 0.7971 0.2287; neighbours 1 P at 1.53 Å, 1 In at 2.13 Å, 1 Ba at 2.98 Å, 2 Cs at 3.16–3.58 Å
O ×12 at 0.0893 0.8462 0.7540; neighbours 1 P at 1.53 Å, 1 In at 2.12 Å, 1 Ba at 2.89 Å, 1 Cs at 3.64 Å
Volume 266.8 Å³ per formula unit, formation energy -4827 kJ/mol

---

### CsBaMg14
Space group Amm2 (No. 38), 32 atoms in the conventional cell
Cell: a = 11.035 Å, b = 6.705 Å, c = 11.597 Å
Cs ×2 at 0.0000 0.5000 0.9057; neighbours 12 Mg at 3.35–4.15 Å, 2 Ba at 3.35 Å
Ba ×2 at 0.0000 0.0000 0.9037; neighbours 12 Mg at 3.34–4.04 Å, 2 Cs at 3.35 Å
Mg ×2 at 0.5000 0.5000 0.7978; neighbours 10 Mg at 3.07–3.35 Å
Mg ×2 at 0.5000 0.0000 0.7996; neighbours 12 Mg at 3.06–3.52 Å
Mg ×4 at 0.0000 0.2517 0.6554; neighbours 6 Mg at 3.24–3.38 Å, 2 Ba at 3.34–3.36 Å, 2 Cs at 3.35 Å
Mg ×4 at 0.5000 0.2480 0.5663; neighbours 11 Mg at 3.08–3.52 Å
Mg ×8 at 0.2890 0.2507 0.3922; neighbours 9 Mg at 3.06–3.46 Å, 1 Ba at 3.60 Å, 1 Cs at 3.61 Å
Mg ×4 at 0.2516 0.5000 0.6397; neighbours 11 Mg at 3.24–3.40 Å, 1 Ba at 3.90 Å, 1 Cs at 4.15 Å
Mg ×4 at 0.2515 0.0000 0.6508; neighbours 11 Mg at 3.24–3.46 Å, 1 Cs at 3.97 Å, 1 Ba at 4.04 Å
Volume 429.0 Å³ per formula unit, formation energy 231 kJ/mol

---

### CsBaMg6
Space group Pm (No. 6), 8 atoms in the conventional cell
Cell: a = 5.835 Å, b = 5.213 Å, c = 8.663 Å, β = 95.36 °
Cs ×1 at 0.7949 0.5000 0.7852; neighbours 4 Ba at 3.74–4.21 Å, 10 Mg at 3.78–4.77 Å, 4 Cs at 5.21–5.84 Å
Ba ×1 at 0.2298 0.0000 0.7089; neighbours 8 Mg at 3.68–4.09 Å, 4 Cs at 3.74–4.21 Å, 2 Ba at 5.21 Å
Mg ×1 at 0.3586 0.5000 0.4209; neighbours 7 Mg at 3.05–3.26 Å, 2 Ba at 3.73 Å, 2 Cs at 3.87–4.77 Å
Mg ×1 at 0.3290 0.5000 0.0679; neighbours 7 Mg at 3.05–3.43 Å, 2 Cs at 3.78–3.83 Å, 2 Ba at 4.06 Å
Mg ×1 at 0.8490 0.5000 0.2683; neighbours 10 Mg at 3.14–3.43 Å, 2 Cs at 4.17–4.52 Å
Mg ×1 at 0.6240 0.0000 0.0820; neighbours 7 Mg at 3.02–3.27 Å, 1 Ba at 3.79 Å, 2 Cs at 3.86 Å
Mg ×1 at 0.6714 0.0000 0.4322; neighbours 7 Mg at 3.02–3.38 Å, 2 Ba at 3.68–3.86 Å, 2 Cs at 4.03 Å
Mg ×1 at 0.1434 0.0000 0.2345; neighbours 10 Mg at 3.15–3.38 Å, 1 Ba at 4.09 Å
Volume 262.4 Å³ per formula unit, formation energy 82 kJ/mol